# Relaxed crystal structures (computed, from a machine-learned potential, ±0.05 eV/atom)

Pr2Zn3Ge6
Space group Cmcm (No. 63), 44 atoms in the conventional cell
Cell: a = 5.904 Å, b = 24.513 Å, c = 5.901 Å
Pr ×4 at 0.5000 0.1067 0.7500
Pr ×4 at 0.0000 0.1063 0.2500
Zn ×8 at 0.2368 0.5000 0.0000
Zn ×4 at 0.0000 0.1606 0.7500
Ge ×16 at 0.2856 0.2012 0.0357
Ge ×4 at 0.5000 0.4413 0.2500
Ge ×4 at 0.0000 0.4313 0.7500
Volume 213.5 Å³ per formula unit, formation energy -0.495 eV/atom

---

Pt3Ge
Space group C2/m (No. 12), 16 atoms in the conventional cell
Cell: a = 7.775 Å, b = 7.767 Å, c = 5.480 Å, β = 133.82 °
Ge ×4 at 0.7676 0.5000 0.4986
Pt ×4 at 0.0000 0.7368 0.5000
Pt ×4 at 0.2119 0.5000 0.0380
Pt ×4 at 0.0000 0.1937 0.0000
Volume 59.7 Å³ per formula unit, formation energy -0.304 eV/atom

---

PtGe3
Space group P6/mmm (No. 191), 8 atoms in the conventional cell
Cell: a = 7.923 Å, c = 2.829 Å
Ge ×6 at 0.3607 0.1803 0.5000
Pt ×2 at 0.6667 0.3333 0.0000
Volume 76.9 Å³ per formula unit, formation energy -0.062 eV/atom

---

RbPt4Ge4
Space group I4 (No. 79), 18 atoms in the conventional cell
Cell: a = 8.614 Å, c = 4.738 Å
Rb ×2 at 0.0000 0.0000 0.7009
Ge ×8 at 0.6165 0.8817 0.4999
Pt ×8 at 0.3226 0.1725 0.9998
Volume 175.8 Å³ per formula unit, formation energy -0.416 eV/atom

---

Sm3Pt4Ge13
Space group R3c (No. 161), 120 atoms in the conventional cell
Cell: a = 12.721 Å, c = 15.660 Å
Sm ×18 at 0.9187 0.3371 0.8303
Ge ×6 at 0.3333 0.6667 0.9184
Ge ×18 at 0.1026 0.7293 0.4741
Ge ×18 at 0.8249 0.8308 0.0778
Ge ×18 at 0.1961 0.6800 0.0506
Ge ×18 at 0.3791 0.8721 0.3664
Pt ×6 at 0.3333 0.6667 0.1637
Pt ×18 at 0.8355 0.6662 0.1625
Volume 365.8 Å³ per formula unit, formation energy -0.577 eV/atom

---

SmPtGe
Space group Pnma (No. 62), 12 atoms in the conventional cell
Cell: a = 7.100 Å, b = 4.384 Å, c = 7.538 Å
Sm ×4 at 0.4954 0.2500 0.7035
Ge ×4 at 0.3127 0.2500 0.0867
Pt ×4 at 0.7035 0.2500 0.0852
Volume 58.7 Å³ per formula unit, formation energy -1.174 eV/atom